Crystal structures (computed, ±1.2 kcal/mol per atom)

### Co3Cr2N4
Space group P-1 (No. 2), 18 atoms in the conventional cell
Cell: a = 5.419 Å, b = 5.493 Å, c = 5.519 Å, α = 101.02 °, β = 94.50 °, γ = 91.53 °
Cr ×2 at 0.6640 0.1790 0.5854; neighbours 4 N at 1.87–1.93 Å, 2 Co at 2.52–2.59 Å, 1 Cr at 2.60 Å
Cr ×2 at 0.8702 0.5293 0.1878; neighbours 4 N at 1.85–1.95 Å, 1 Cr at 2.57 Å, 3 Co at 2.57–2.59 Å
Co ×2 at 0.0622 0.9994 0.7737; neighbours 5 N at 1.95–2.37 Å, 1 Co at 2.55 Å, 1 Cr at 2.57 Å
Co ×2 at 0.5166 0.7636 0.0013; neighbours 5 N at 1.92–2.28 Å, 1 Co at 2.41 Å, 2 Cr at 2.52–2.59 Å
Co ×2 at 0.7246 0.6593 0.6273; neighbours 5 N at 1.93–2.17 Å, 2 Co at 2.41–2.55 Å, 2 Cr at 2.58 Å
N ×2 at 0.4895 0.9414 0.7327; neighbours 2 Cr at 1.87–1.93 Å, 4 Co at 1.92–2.37 Å
N ×2 at 0.9264 0.7299 0.9390; neighbours 2 Cr at 1.89–1.95 Å, 4 Co at 1.93–2.28 Å
N ×2 at 0.0023 0.2296 0.5482; neighbours 2 Cr at 1.85–1.88 Å, 3 Co at 1.95–1.98 Å
N ×2 at 0.5285 0.5567 0.2614; neighbours 2 Cr at 1.91–1.93 Å, 4 Co at 1.99–2.17 Å
Volume 80.3 Å³ per formula unit, formation energy 4 kcal/mol

### Na7CoCr3P6O24
Space group P1 (No. 1), 82 atoms in the conventional cell
Cell: a = 8.665 Å, b = 8.677 Å, c = 15.091 Å, α = 90.54 °, β = 106.31 °, γ = 119.33 °
Na: neighbours 6 to 9 O at 2.28–3.03 Å
Cr: neighbours 6 O at 1.91–2.02 Å
Co: neighbours 6 O at 2.00–2.14 Å
P: neighbours 4 O at 1.51–1.56 Å
O: neighbours 1 P at 1.51–1.56 Å, 0 to 1 Cr at 1.91–2.02 Å, 1 to 3 Na at 2.28–3.03 Å, 0 to 1 Co at 2.00–2.14 Å
Volume 467.3 Å³ per formula unit, formation energy -2346 kcal/mol

### CoNi3Cr2P6O24
Space group P1 (No. 1), 36 atoms in the conventional cell
Cell: a = 8.032 Å, b = 8.091 Å, c = 8.241 Å, α = 61.34 °, β = 62.00 °, γ = 62.00 °
Cr ×1 at 0.9988 0.0021 0.9989; neighbours 6 O at 1.96–2.07 Å
Cr ×1 at 0.5001 0.4999 0.5015; neighbours 6 O at 1.97–2.04 Å
Co ×1 at 0.8598 0.8590 0.8651; neighbours 6 O at 1.84–1.90 Å
Ni ×1 at 0.3619 0.3577 0.3608; neighbours 6 O at 1.84–2.07 Å
Ni ×1 at 0.1452 0.1372 0.1379; neighbours 6 O at 1.83–2.06 Å
Ni ×1 at 0.6390 0.6453 0.6378; neighbours 6 O at 1.82–2.08 Å
P ×1 at 0.0361 0.4651 0.7492; neighbours 4 O at 1.49–1.56 Å
P ×1 at 0.4592 0.7487 0.0444; neighbours 4 O at 1.48–1.58 Å
P ×1 at 0.7521 0.0390 0.4598; neighbours 4 O at 1.49–1.58 Å
P ×1 at 0.2483 0.9598 0.5469; neighbours 4 O at 1.48–1.58 Å
P ×1 at 0.5429 0.2508 0.9548; neighbours 4 O at 1.48–1.58 Å
P ×1 at 0.9623 0.5352 0.2468; neighbours 4 O at 1.50–1.58 Å
O ×1 at 0.4871 0.6849 0.8901; neighbours 1 P at 1.48 Å, 1 Ni at 1.95 Å
O ×1 at 0.6811 0.8867 0.4797; neighbours 1 P at 1.50 Å, 1 Ni at 1.84 Å
O ×1 at 0.8854 0.5056 0.6644; neighbours 1 P at 1.50 Å, 1 Ni at 1.82 Å
O ×1 at 0.0489 0.2530 0.9024; neighbours 1 P at 1.56 Å, 1 Cr at 1.96 Å, 1 Ni at 2.06 Å
O ×1 at 0.9945 0.6158 0.8298; neighbours 1 P at 1.49 Å, 1 Co at 1.84 Å
O ×1 at 0.2474 0.4496 0.5978; neighbours 1 P at 1.55 Å, 1 Cr at 1.97 Å, 1 Ni at 2.07 Å
O ×1 at 0.2469 0.9114 0.0648; neighbours 1 P at 1.58 Å, 1 Ni at 1.89 Å, 1 Cr at 2.02 Å
O ×1 at 0.4401 0.5862 0.2536; neighbours 1 P at 1.58 Å, 1 Ni at 1.90 Å, 1 Cr at 2.03 Å
O ×1 at 0.1817 0.9889 0.3929; neighbours 1 P at 1.48 Å, 1 Ni at 1.94 Å
O ×1 at 0.5897 0.2503 0.4422; neighbours 1 P at 1.58 Å, 1 Ni at 1.91 Å, 1 Cr at 2.02 Å
O ×1 at 0.0917 0.9349 0.7560; neighbours 1 P at 1.57 Å, 1 Co at 1.90 Å, 1 Cr at 2.03 Å
O ×1 at 0.3843 0.1852 0.9774; neighbours 1 P at 1.50 Å, 1 Ni at 1.85 Å
O ×1 at 0.6155 0.8176 0.0191; neighbours 1 P at 1.49 Å, 1 Co at 1.86 Å
O ×1 at 0.9115 0.0604 0.2512; neighbours 1 P at 1.57 Å, 1 Ni at 1.92 Å, 1 Cr at 2.07 Å
O ×1 at 0.4134 0.7493 0.5632; neighbours 1 P at 1.58 Å, 1 Ni at 1.87 Å, 1 Cr at 2.04 Å
O ×1 at 0.8148 0.0001 0.6218; neighbours 1 P at 1.49 Å, 1 Co at 1.88 Å
O ×1 at 0.5643 0.4115 0.7454; neighbours 1 P at 1.57 Å, 1 Ni at 1.92 Å, 1 Cr at 2.02 Å
O ×1 at 0.7543 0.0886 0.9342; neighbours 1 P at 1.58 Å, 1 Co at 1.89 Å, 1 Cr at 1.99 Å
O ×1 at 0.7524 0.5539 0.3989; neighbours 1 P at 1.55 Å, 1 Cr at 1.97 Å, 1 Ni at 2.08 Å
O ×1 at 0.0008 0.3773 0.1763; neighbours 1 P at 1.50 Å, 1 Ni at 1.83 Å
O ×1 at 0.9437 0.7485 0.0871; neighbours 1 P at 1.58 Å, 1 Co at 1.90 Å, 1 Cr at 2.01 Å
O ×1 at 0.1196 0.5080 0.3153; neighbours 1 P at 1.50 Å, 1 Ni at 1.85 Å
O ×1 at 0.3125 0.1202 0.5210; neighbours 1 P at 1.50 Å, 1 Ni at 1.84 Å
O ×1 at 0.5130 0.3126 0.1113; neighbours 1 P at 1.48 Å, 1 Ni at 1.95 Å
Volume 393.8 Å³ per formula unit, formation energy -1633 kcal/mol

### Co3NiCr8S16
Space group P-4m2 (No. 115), 28 atoms in the conventional cell
Cell: a = 6.993 Å, c = 9.882 Å
Cr ×4 at 0.2488 0.5000 0.6245; neighbours 6 S at 2.39 Å
Cr ×4 at 0.7503 0.0000 0.1259; neighbours 6 S at 2.39 Å
Co ×1 at 0.5000 0.5000 0.0000; neighbours 4 S at 2.29 Å
Co ×2 at 0.0000 0.5000 0.2502; neighbours 4 S at 2.28 Å
Ni ×1 at 0.0000 0.0000 0.5000; neighbours 4 S at 2.27 Å
S ×4 at 0.2652 0.0000 0.3681; neighbours 1 Ni at 2.27 Å, 3 Cr at 2.39 Å
S ×4 at 0.7672 0.5000 0.8662; neighbours 1 Co at 2.29 Å, 3 Cr at 2.39 Å
S ×4 at 0.7326 0.5000 0.3831; neighbours 1 Co at 2.28 Å, 3 Cr at 2.39 Å
S ×4 at 0.2333 0.0000 0.8837; neighbours 1 Co at 2.29 Å, 3 Cr at 2.39 Å
Volume 483.2 Å³ per formula unit, formation energy -525 kcal/mol

### Co3NiCr8S16
Space group R3m (No. 160), 84 atoms in the conventional cell
Cell: a = 6.992 Å, c = 34.235 Å
Cr ×3 at 0.3333 0.6667 0.6670; neighbours 6 S at 2.39 Å
Cr ×3 at 0.6667 0.3333 0.8332; neighbours 6 S at 2.39 Å
Cr ×9 at 0.4997 0.9994 0.7496; neighbours 6 S at 2.39 Å
Cr ×9 at 0.8330 0.6659 0.9169; neighbours 6 S at 2.39 Å
Co ×3 at 0.3333 0.6667 0.8541; neighbours 4 S at 2.29 Å
Co ×3 at 0.0000 0.0000 0.8125; neighbours 4 S at 2.29 Å
Co ×3 at 0.3333 0.6667 0.9791; neighbours 4 S at 2.28 Å
Ni ×3 at 0.0000 0.0000 0.6877; neighbours 4 S at 2.27 Å
S ×3 at 0.3333 0.6667 0.7872; neighbours 1 Co at 2.29 Å, 3 Cr at 2.39 Å
S ×3 at 0.6667 0.3333 0.9548; neighbours 1 Ni at 2.27 Å, 3 Cr at 2.40 Å
S ×9 at 0.1768 0.3536 0.7094; neighbours 1 Ni at 2.27 Å, 3 Cr at 2.39 Å
S ×9 at 0.5114 0.0228 0.8765; neighbours 1 Co at 2.29 Å, 3 Cr at 2.39 Å
S ×3 at 0.6667 0.3333 0.7124; neighbours 1 Co at 2.28 Å, 3 Cr at 2.39 Å
S ×3 at 0.0000 0.0000 0.8794; neighbours 1 Co at 2.29 Å, 3 Cr at 2.40 Å
S ×9 at 0.8221 0.6442 0.7901; neighbours 1 Co at 2.29 Å, 3 Cr at 2.39 Å
S ×9 at 0.1554 0.3107 0.9571; neighbours 1 Co at 2.28 Å, 3 Cr at 2.39 Å
Volume 483.2 Å³ per formula unit, formation energy -525 kcal/mol
Same arrangement of atoms: Zn3Cr8FeSe16, NiCr8Fe3S16, Zn3MnCr8Se16, CuMn3Fe8O16

### Co2CrO6
Space group C2/m (No. 12), 18 atoms in the conventional cell
Cell: a = 12.070 Å, b = 2.805 Å, c = 5.425 Å, β = 100.26 °
Cr ×2 at 0.5000 0.5000 0.5000; neighbours 6 O at 1.89–1.91 Å
Co ×4 at 0.1682 0.5000 0.8346; neighbours 6 O at 1.86–1.91 Å
O ×4 at 0.1596 0.0000 0.6043; neighbours 2 Co at 1.87 Å, 1 Cr at 1.91 Å
O ×4 at 0.4915 0.0000 0.2643; neighbours 2 Cr at 1.89 Å, 1 Co at 1.91 Å
O ×4 at 0.3233 0.5000 0.9353; neighbours 3 Co at 1.86 Å
Volume 90.4 Å³ per formula unit, formation energy -248 kcal/mol

---

Crystal structure (±0.03 eV per atom)

Co3CrO8
Space group P6_3mc (No. 186), 24 atoms in the conventional cell
Cell: a = 5.574 Å, c = 8.497 Å
Cr ×2 at 0.6667 0.3333 0.0018
Co ×6 at 0.8303 0.6607 0.7119
O ×6 at 0.8276 0.6551 0.0977
O ×6 at 0.5214 0.4786 0.8389
O ×2 at 0.6667 0.3333 0.5983
O ×2 at 0.0000 0.0000 0.8132
Volume 114.3 Å³ per formula unit, formation energy -14.35 eV per formula unit